## Solid-state reactions, energies at 0 K (computed)

6 AgBr + Gd2Se3 ⟶ 3 Ag2Se + 2 GdBr3   -1.43 ± 0.5 eV
4 RbF + HfTe2 ⟶ 2 Rb2Te + HfF4   -1.07 ± 0.3 eV
3 MgI2 + La2S3 ⟶ 3 MgS + 2 LaI3   -0.55 ± 0.3 eV
3 Na2S + 2 AlBr3 ⟶ 6 NaBr + Al2S3   -6.83 ± 0.4 eV
2 K3N + Y2O3 ⟶ 3 K2O + 2 YN   -2.51 ± 0.4 eV
3 KI + LuF3 ⟶ 3 KF + LuI3   4.22 ± 0.07 eV
3 ZnO + Al2S3 ⟶ 3 ZnS + Al2O3   -6.17 ± 0.3 eV
3 BaS + 2 YCl3 ⟶ 3 BaCl2 + Y2S3   -3.26 ± 0.3 eV
3 MgSe + 2 NdCl3 ⟶ 3 MgCl2 + Nd2Se3   -0.39 ± 0.4 eV
2 Li2O + HfCl4 ⟶ 4 LiCl + HfO2   -5.78 ± 0.18 eV

## Crystal structure (±0.03 eV per atom)

Ag12SBr
Space group P1 (No. 1), 14 atoms in the conventional cell
Cell: a = 5.084 Å, b = 7.046 Å, c = 7.493 Å, α = 91.12 °, β = 94.89 °, γ = 106.65 °
Ag ×1 at 0.0059 0.3420 0.3567; neighbours 2 Br at 2.75–3.40 Å, 7 Ag at 2.76–2.93 Å
Ag ×1 at 0.0531 0.6300 0.6232; neighbours 7 Ag at 2.73–2.83 Å, 2 Br at 3.21–3.40 Å
Ag ×1 at 0.4525 0.4278 0.6981; neighbours 8 Ag at 2.78–2.94 Å, 1 Br at 2.96 Å
Ag ×1 at 0.8789 0.2364 0.7227; neighbours 13 Ag at 2.74–3.52 Å
Ag ×1 at 0.3062 0.6561 0.9715; neighbours 1 S at 2.62 Å, 10 Ag at 2.73–3.52 Å, 1 Br at 2.98 Å
Ag ×1 at 0.9071 0.9522 0.4660; neighbours 1 S at 2.69 Å, 1 Br at 2.79 Å, 8 Ag at 2.79–3.14 Å
Ag ×1 at 0.7832 0.8316 0.8195; neighbours 10 Ag at 2.73–3.36 Å, 1 S at 2.98 Å
Ag ×1 at 0.6626 0.0600 0.0949; neighbours 2 S at 2.68–2.95 Å, 10 Ag at 2.80–3.23 Å
Ag ×1 at 0.4675 0.1372 0.4216; neighbours 1 S at 2.63 Å, 7 Ag at 2.78–2.91 Å, 1 Br at 3.22 Å
Ag ×1 at 0.3361 0.0111 0.7603; neighbours 11 Ag at 2.78–3.17 Å
Ag ×1 at 0.7712 0.4662 0.0238; neighbours 9 Ag at 2.73–3.03 Å, 1 Br at 3.01 Å, 1 S at 3.22 Å
Ag ×1 at 0.2092 0.2512 0.0351; neighbours 1 S at 2.60 Å, 8 Ag at 2.74–3.03 Å, 1 Br at 3.26 Å
S ×1 at 0.1391 0.9037 0.1659; neighbours 8 Ag at 2.60–3.22 Å
Br ×1 at 0.5272 0.5945 0.3407; neighbours 10 Ag at 2.75–3.40 Å
Volume 255.9 Å³ per formula unit, formation energy 0.90 eV per formula unit

## Lowest-energy products of mixtures of solids, 0 K

AgBr + RhBr3: no products of lower energy found
PdSe2 + PbSe: no products of lower energy found
DyN + AlN: no products of lower energy found
3 PtF4 + 4 Cr ⟶ 3 Pt + 4 CrF3   -2778 ± 40 kJ/mol

## Bond lengths by coordination number

bond      neighbours  average length, median (Å)  average length, middle 80% (Å)  crystals  example
Ag(I)–Br  6           2.79                        2.76–2.83                       16        K2AgAlBr6